# Relaxed crystal structures (calculated, ±0.7 kcal/mol per atom)

NaCaDySeO6
Space group F-43m (No. 216), 40 atoms in the conventional cell
Cell: a = 7.879 Å
Na ×4 at 0.5000 0.0000 0.5000
Ca ×4 at 0.0000 0.0000 0.5000
Dy ×4 at 0.7500 0.2500 0.2500
Se ×4 at 0.2500 0.7500 0.7500
O ×24 at 0.0252 0.7500 0.7500
Volume 122.3 Å³ per formula unit, formation energy −522 kcal/mol

---

NaCaDyWO6
Space group F-43m (No. 216), 40 atoms in the conventional cell
Cell: a = 8.186 Å
Na ×4 at 0.7500 0.7500 0.2500
Ca ×4 at 0.7500 0.7500 0.7500
Dy ×4 at 0.0000 0.5000 0.0000
W ×4 at 0.5000 0.0000 0.5000
O ×24 at 0.2673 0.0000 0.5000
Volume 137.1 Å³ per formula unit, formation energy −648 kcal/mol

---

SrCaDyNbO6
Space group F-43m (No. 216), 40 atoms in the conventional cell
Cell: a = 8.291 Å
Sr ×4 at 0.2500 0.2500 0.2500
Ca ×4 at 0.7500 0.7500 0.7500
Dy ×4 at 0.5000 0.5000 0.5000
Nb ×4 at 0.0000 0.5000 0.5000
O ×24 at 0.0000 0.2631 0.5000
Volume 142.5 Å³ per formula unit, formation energy −753 kcal/mol

---

CaNi4DyO12
Space group Pm (No. 6), 18 atoms in the conventional cell
Cell: a = 5.063 Å, b = 7.132 Å, c = 5.240 Å, β = 90.47 °
Ca ×1 at 0.5210 0.0000 0.5726
Dy ×1 at 0.0111 0.5000 0.9301
Ni ×2 at 0.4971 0.2460 0.0050
Ni ×2 at 0.9969 0.7494 0.4876
O ×2 at 0.7063 0.1898 0.2846
O ×2 at 0.2988 0.3055 0.7028
O ×2 at 0.8125 0.2079 0.8063
O ×2 at 0.2087 0.3107 0.2123
O ×1 at 0.3718 0.0000 0.9925
O ×1 at 0.5921 0.5000 0.0226
O ×1 at 0.0889 0.0000 0.4802
O ×1 at 0.8800 0.5000 0.5102
Volume 189.2 Å³ per formula unit, formation energy −439 kcal/mol

---

Ca20Er10F69
Space group P1 (No. 1), 99 atoms in the conventional cell
Cell: a = 8.659 Å, b = 8.665 Å, c = 16.530 Å, α = 89.65 °, β = 89.68 °, γ = 89.82 °
Ca: neighbours 7 to 10 F at 2.26–3.00 Å
Er: neighbours 8 to 9 F at 2.18–3.04 Å
F: neighbours 0 to 3 Er at 2.18–3.04 Å, 0 to 4 Ca at 2.26–3.00 Å
Volume 1240.1 Å³ per formula unit, formation energy -9809 kcal/mol

CaEr2Ge4O12
Space group Cmme (No. 67), 76 atoms in the conventional cell
Cell: a = 14.077 Å, b = 14.099 Å, c = 5.031 Å
Ca ×4 at 0.5000 0.5000 0.0000; neighbours 6 O at 2.26–2.56 Å
Er ×4 at 0.7500 0.7500 0.0000; neighbours 6 O at 2.18–2.42 Å
Er ×4 at 0.7500 0.0000 0.0000; neighbours 8 O at 2.30–2.39 Å
Ge ×16 at 0.1146 0.6355 0.5044; neighbours 4 O at 1.71–1.81 Å
O ×16 at 0.8769 0.0540 0.2462; neighbours 1 Ge at 1.71 Å, 1 Ca at 2.26 Å, 1 Er at 2.30 Å
O ×16 at 0.8069 0.6345 0.2415; neighbours 1 Ge at 1.72 Å, 2 Er at 2.18–2.39 Å
O ×8 at 0.0000 0.6307 0.3542; neighbours 2 Ge at 1.78 Å, 1 Ca at 2.56 Å
O ×8 at 0.3729 0.7500 0.3351; neighbours 2 Ge at 1.81 Å, 1 Er at 2.42 Å
Volume 249.6 Å³ per formula unit, formation energy -1206 kcal/mol

CaEr6Ta2O14
Space group Amm2 (No. 38), 46 atoms in the conventional cell
Cell: a = 7.626 Å, b = 7.533 Å, c = 10.502 Å
Ca ×2 at 0.0000 0.5000 0.7264; neighbours 6 O at 2.17–2.23 Å
Er ×8 at 0.2630 0.7206 0.2299; neighbours 7 O at 2.18–2.59 Å
Er ×2 at 0.5000 0.5000 0.5217; neighbours 8 O at 2.27–2.88 Å
Er ×2 at 0.0000 0.5000 0.4472; neighbours 8 O at 2.24–3.10 Å
Ta ×2 at 0.5000 0.5000 0.9857; neighbours 6 O at 1.90–2.10 Å
Ta ×2 at 0.0000 0.5000 0.0267; neighbours 6 O at 1.96–2.20 Å
O ×4 at 0.7245 0.5000 0.6637; neighbours 1 Ca at 2.20 Å, 4 Er at 2.22–3.10 Å
O ×4 at 0.0000 0.2990 0.8750; neighbours 1 Ca at 2.17 Å, 1 Ta at 2.20 Å, 3 Er at 2.38–2.59 Å
O ×4 at 0.5000 0.3136 0.8643; neighbours 1 Ta at 1.90 Å, 3 Er at 2.40–2.88 Å
O ×4 at 0.2550 0.5000 0.0522; neighbours 2 Ta at 1.96–1.99 Å, 2 Er at 2.50 Å
O ×4 at 0.5000 0.2863 0.1137; neighbours 1 Ta at 2.10 Å, 3 Er at 2.18–2.36 Å
O ×4 at 0.0000 0.2463 0.1094; neighbours 1 Ta at 2.10 Å, 1 Ca at 2.23 Å, 3 Er at 2.39–2.52 Å
O ×4 at 0.7254 0.5000 0.3725; neighbours 4 Er at 2.24–2.33 Å
Volume 301.7 Å³ per formula unit, formation energy -1808 kcal/mol

CaEr4Zr4O14
Space group Pm (No. 6), 23 atoms in the conventional cell
Cell: a = 8.447 Å, b = 3.457 Å, c = 10.906 Å, β = 102.72 °
Ca ×1 at 0.9029 0.5000 0.1579; neighbours 5 O at 2.27–2.38 Å
Er ×1 at 0.6697 0.0000 0.3156; neighbours 5 O at 2.24 Å
Er ×1 at 0.0225 0.5000 0.4737; neighbours 5 O at 2.17–2.45 Å
Er ×1 at 0.2507 0.0000 0.2375; neighbours 6 O at 2.17–2.45 Å
Er ×1 at 0.4923 0.5000 0.9912; neighbours 6 O at 2.13–2.82 Å
Zr ×1 at 0.0747 0.5000 0.9442; neighbours 7 O at 2.08–2.33 Å
Zr ×1 at 0.5400 0.5000 0.5444; neighbours 7 O at 2.08–2.24 Å
Zr ×1 at 0.7402 0.0000 0.8064; neighbours 7 O at 2.10–2.24 Å
Zr ×1 at 0.2841 0.0000 0.7046; neighbours 7 O at 1.98–2.53 Å
O ×1 at 0.0389 0.0000 0.0790; neighbours 1 Er at 2.20 Å, 2 Zr at 2.33 Å, 2 Ca at 2.34 Å
O ×1 at 0.7277 0.5000 0.4491; neighbours 1 Zr at 2.08 Å, 3 Er at 2.24–2.45 Å
O ×1 at 0.0630 0.0000 0.5968; neighbours 1 Zr at 1.98 Å, 2 Er at 2.17 Å
O ×1 at 0.5221 0.0000 0.6564; neighbours 4 Zr at 2.14–2.19 Å
O ×1 at 0.8038 0.5000 0.9381; neighbours 3 Zr at 2.24–2.27 Å, 1 Ca at 2.36 Å, 1 Er at 2.82 Å
O ×1 at 0.2570 0.5000 0.8310; neighbours 3 Zr at 2.17–2.25 Å, 1 Er at 2.34 Å
O ×1 at 0.7406 0.5000 0.6975; neighbours 3 Zr at 2.10 Å
O ×1 at 0.0000 0.0000 0.8409; neighbours 3 Zr at 2.08–2.14 Å
O ×1 at 0.5283 0.0000 0.8873; neighbours 2 Er at 2.13 Å, 2 Zr at 2.16–2.53 Å
O ×1 at 0.6418 0.5000 0.1802; neighbours 3 Er at 2.17–2.25 Å, 1 Ca at 2.27 Å
O ×1 at 0.2898 0.5000 0.0876; neighbours 1 Zr at 2.12 Å, 3 Er at 2.20–2.45 Å
O ×1 at 0.1494 0.5000 0.3135; neighbours 3 Er at 2.17–2.24 Å, 1 Ca at 2.38 Å
O ×1 at 0.4630 0.0000 0.4137; neighbours 2 Er at 2.24–2.32 Å, 2 Zr at 2.24 Å
O ×1 at 0.2976 0.5000 0.5929; neighbours 3 Zr at 2.13–2.23 Å, 1 Er at 2.40 Å
Volume 310.6 Å³ per formula unit, formation energy -1881 kcal/mol